Crystal structures (computed, from a machine-learned potential, ±5 kJ/mol per atom)

### Sr2Cu2SmTaO8
Space group I4/mcm (No. 140), 56 atoms in the conventional cell
Cell: a = 5.451 Å, c = 23.233 Å
Sr ×8 at 0.5000 0.0000 0.1001
Sm ×4 at 0.0000 0.5000 0.2500
Ta ×4 at 0.5000 0.5000 0.5000
Cu ×8 at 0.5000 0.5000 0.1791
O ×8 at 0.1846 0.3154 0.0000
O ×16 at 0.2515 0.2485 0.1863
O ×8 at 0.5000 0.5000 0.0838
Volume 172.6 Å³ per formula unit, formation energy -3663 kJ/mol
Same arrangement of atoms: Sr2Cu2SmNbO8, Sr2Cu2NdTaO8

### SmH4I3O11
Space group P-1 (No. 2), 38 atoms in the conventional cell
Cell: a = 7.101 Å, b = 7.355 Å, c = 10.619 Å, α = 94.92 °, β = 105.33 °, γ = 109.82 °
Sm ×2 at 0.6132 0.4156 0.2887
H ×2 at 0.7199 0.0689 0.3418
H ×2 at 0.7846 0.0840 0.2117
H ×2 at 0.3746 0.7482 0.1007
H ×2 at 0.3033 0.9234 0.1121
I ×2 at 0.2198 0.6378 0.3312
I ×2 at 0.8091 0.8567 0.5720
I ×2 at 0.2214 0.2702 0.9547
O ×2 at 0.9403 0.5560 0.2435
O ×2 at 0.2687 0.4411 0.2474
O ×2 at 0.2061 0.5328 0.4780
O ×2 at 0.6466 0.7277 0.4042
O ×2 at 0.8770 0.1020 0.5345
O ×2 at 0.5962 0.8548 0.6344
O ×2 at 0.4170 0.3716 0.8722
O ×2 at 0.3881 0.1952 0.0827
O ×2 at 0.0654 0.0353 0.8471
O ×2 at 0.7205 0.1383 0.2683
O ×2 at 0.2568 0.7820 0.1087
Volume 246.8 Å³ per formula unit, formation energy -2022 kJ/mol

### Cr2O3
Space group Pbcn (No. 60), 20 atoms in the conventional cell
Cell: a = 7.155 Å, b = 5.010 Å, c = 5.181 Å
Cr ×8 at 0.6053 0.7499 0.4648
O ×4 at 0.0000 0.5516 0.2500
O ×8 at 0.3479 0.6080 0.3950
Volume 46.4 Å³ per formula unit, formation energy -1112 kJ/mol

### Lu2CuAs3
Space group Cm (No. 8), 12 atoms in the conventional cell
Cell: a = 15.925 Å, b = 3.897 Å, c = 3.996 Å, β = 90.60 °
Lu ×2 at 0.5077 0.5000 0.8919
Lu ×2 at 0.2391 0.0000 0.3459
Cu ×2 at 0.3769 0.5000 0.3547
As ×2 at 0.2914 0.5000 0.8525
As ×2 at 0.4668 0.0000 0.4067
As ×2 at 0.6183 0.0000 0.1483
Volume 124.0 Å³ per formula unit, formation energy -547 kJ/mol


Li2FeF4
Space group C2/m (No. 12), 14 atoms in the conventional cell
Cell: a = 5.663 Å, b = 8.645 Å, c = 3.013 Å, β = 90.23 °
Li ×4 at 0.7500 0.7500 0.0000
Fe ×2 at 0.0000 0.0000 0.5000
F ×4 at 0.2376 0.0000 0.9824
F ×4 at 0.5000 0.2626 0.5000
Volume 73.7 Å³ per formula unit, formation energy -1878 kJ/mol

ZrOsP
Space group P-62m (No. 189), 9 atoms in the conventional cell
Cell: a = 6.413 Å, c = 3.821 Å
Zr ×3 at 0.0000 0.4157 0.5000
P ×2 at 0.3333 0.6667 0.0000
P ×1 at 0.0000 0.0000 0.5000
Os ×3 at 0.0000 0.7537 0.0000
Volume 45.4 Å³ per formula unit, formation energy -286 kJ/mol